Relaxed crystal structure (calculated, ±0.05 eV/atom)

### Ni4AlGe
Space group Pmc2_1 (No. 26), 12 atoms in the conventional cell
Cell: a = 3.794 Å, b = 7.289 Å, c = 4.979 Å
Al ×2 at 0.5000 0.8589 0.8097
Ni ×2 at 0.5000 0.4694 0.4489
Ni ×2 at 0.0000 0.0218 0.5623
Ni ×2 at 0.5000 0.8128 0.3321
Ni ×2 at 0.0000 0.6788 0.6632
Ge ×2 at 0.0000 0.6509 0.1839
Volume 68.8 Å³ per formula unit, formation energy -0.445 eV/atom